Crystal structure (calculated, ±0.05 eV per atom)

### YRh3
Space group P6_3/mmc (No. 194), 24 atoms in the conventional cell
Cell: a = 5.203 Å, c = 17.286 Å
Y ×4 at 0.3333 0.6667 0.9584; neighbours 12 Rh at 2.98–3.26 Å, 4 Y at 3.33–3.60 Å
Y ×2 at 0.3333 0.6667 0.7500; neighbours 18 Rh at 3.00–3.37 Å, 2 Y at 3.60 Å
Rh ×12 at 0.1673 0.8327 0.3741; neighbours 7 Rh at 2.59–2.65 Å, 5 Y at 2.98–3.37 Å
Rh ×2 at 0.3333 0.6667 0.2500; neighbours 9 Rh at 2.61–3.00 Å, 3 Y at 3.00 Å
Rh ×2 at 0.0000 0.0000 0.2500; neighbours 9 Rh at 2.62–3.00 Å, 3 Y at 3.00 Å
Rh ×2 at 0.0000 0.0000 0.5000; neighbours 6 Rh at 2.65 Å, 6 Y at 3.09 Å
Volume 67.5 Å³ per formula unit, formation energy -2.16 eV per formula unit